## Crystal structures (computed, ±3 kJ/mol per atom)

Na2Li2CoO4
Space group P2_1/c (No. 14), 36 atoms in the conventional cell
Cell: a = 6.395 Å, b = 8.261 Å, c = 10.363 Å, β = 127.88 °
Na ×4 at 0.2546 0.9825 0.0102; neighbours 6 O at 2.37–2.50 Å
Na ×4 at 0.2162 0.7068 0.8205; neighbours 5 O at 2.31–2.83 Å
Li ×4 at 0.7723 0.9308 0.2823; neighbours 4 O at 1.87–2.07 Å
Li ×4 at 0.7559 0.8474 0.4962; neighbours 4 O at 1.88–2.06 Å
Co ×4 at 0.7151 0.8669 0.7190; neighbours 4 O at 1.78–1.82 Å
O ×4 at 0.9681 0.9526 0.7094; neighbours 1 Co at 1.82 Å, 2 Li at 1.87–1.95 Å, 3 Na at 2.33–2.47 Å
O ×4 at 0.4983 0.0206 0.6935; neighbours 1 Co at 1.78 Å, 2 Li at 1.94 Å, 2 Na at 2.44–2.46 Å
O ×4 at 0.9002 0.7808 0.9186; neighbours 1 Co at 1.78 Å, 2 Li at 1.88–2.07 Å, 3 Na at 2.48–2.83 Å
O ×4 at 0.5852 0.7956 0.0720; neighbours 1 Co at 1.80 Å, 2 Li at 2.06 Å, 3 Na at 2.31–2.49 Å
Volume 108.0 Å³ per formula unit, formation energy −1396 kJ/mol

---

NiLa5Fe4O15
Space group C2/m (No. 12), 100 atoms in the conventional cell
Cell: a = 39.228 Å, b = 5.467 Å, c = 5.553 Å, β = 98.10 °
La ×4 at 0.6517 0.5000 0.1450; neighbours 12 O at 2.38–3.17 Å
La ×4 at 0.4494 0.5000 0.9425; neighbours 12 O at 2.38–3.17 Å
La ×4 at 0.5506 0.0000 0.5430; neighbours 12 O at 2.38–3.17 Å
La ×4 at 0.2498 0.5000 0.7446; neighbours 12 O at 2.40–3.15 Å
La ×4 at 0.3482 0.0000 0.3426; neighbours 12 O at 2.39–3.16 Å
Fe ×4 at 0.3993 0.0000 0.9006; neighbours 6 O at 1.97–2.01 Å
Fe ×2 at 0.5000 0.5000 0.5000; neighbours 6 O at 1.98–2.00 Å
Fe ×4 at 0.2991 0.0000 0.7987; neighbours 6 O at 1.95–2.00 Å
Fe ×4 at 0.3989 0.5000 0.3988; neighbours 6 O at 1.97–2.02 Å
Fe ×2 at 0.5000 0.0000 0.0000; neighbours 6 O at 1.98–2.00 Å
Ni ×4 at 0.2003 0.0000 0.6992; neighbours 6 O at 1.97 Å
O ×8 at 0.6926 0.2492 0.9428; neighbours 1 Fe at 1.97 Å, 1 Ni at 1.98 Å, 4 La at 2.49–2.98 Å
O ×8 at 0.4912 0.2500 0.7412; neighbours 2 Fe at 1.98 Å, 4 La at 2.51–3.04 Å
O ×8 at 0.5917 0.7501 0.3411; neighbours 2 Fe at 1.98 Å, 4 La at 2.50–3.06 Å
O ×8 at 0.2919 0.2499 0.5432; neighbours 1 Fe at 1.96 Å, 1 Ni at 1.97 Å, 4 La at 2.52–2.95 Å
O ×8 at 0.3909 0.7503 0.1412; neighbours 2 Fe at 1.97 Å, 4 La at 2.54–3.01 Å
O ×4 at 0.2499 0.0000 0.8225; neighbours 1 Fe at 1.95 Å, 1 Ni at 1.97 Å, 4 La at 2.40–3.15 Å
O ×4 at 0.3495 0.5000 0.4270; neighbours 1 Fe at 1.97 Å, 1 Ni at 1.98 Å, 4 La at 2.38–3.17 Å
O ×4 at 0.4498 0.0000 0.0291; neighbours 2 Fe at 2.00 Å, 4 La at 2.38–3.17 Å
O ×4 at 0.5502 0.5000 0.6289; neighbours 2 Fe at 2.00–2.02 Å, 4 La at 2.38–3.17 Å
O ×4 at 0.6505 0.0000 0.2253; neighbours 2 Fe at 1.98–2.00 Å, 4 La at 2.39–3.16 Å
Volume 294.7 Å³ per formula unit, formation energy −6660 kJ/mol